Reactions of solids, 0 K (computed)

CsBr + PdBr2 = CsPdBr3   -0.09 ± 0.04 eV
Ge3N4 + 7 Sr3N2 = 3 Sr7GeN6   -7.85 ± 1.4 eV

* * *

3 KCl + 2 ZnCl2 -> K3Zn2Cl7
Formation energies (eV): KCl -4.53; ZnCl2 -4.35; K3Zn2Cl7 -22.55.
ΔE = 1×(-22.55) − 3×(-4.53) − 2×(-4.35) = -0.26 ± 0.09 eV

3 HgO + N2O5 -> Hg3N2O8
Formation energies (eV): HgO -0.93; N2O5 -0.73; Hg3N2O8 -4.95.
ΔE = 1×(-4.95) − 3×(-0.93) − 1×(-0.73) = -1.43 ± 0.4 eV

8 MnO + 5 CaO -> Ca5Mn8O13
Formation energies (eV): MnO -4.0835; CaO -6.5841; Ca5Mn8O13 -65.0049.
ΔE = 1×(-65.0049) − 8×(-4.0835) − 5×(-6.5841) ≈ 0.58 ± 0.4 eV

* * *

4 MoO3 + Er2O3 -> Er2Mo4O15
Formation energies (kJ/mol): MoO3 -753.0; Er2O3 -1899.4; Er2Mo4O15 -5087.7.
ΔE = 1×(-5087.7) − 4×(-753.0) − 1×(-1899.4) ≈ -176 ± 30 kJ/mol

La2O3 + 2 Ga2O3 -> La2Ga4O9
Formation energies (kJ/mol): La2O3 -1792; Ga2O3 -1099; La2Ga4O9 -3922.
ΔE = 1×(-3922) − 1×(-1792) − 2×(-1099) = 68 ± 20 kJ/mol

SbF5 + BaF2 -> BaSbF7
Formation energies (kJ/mol): SbF5 -1347; BaF2 -1214; BaSbF7 -2624.
ΔE = 1×(-2624) − 1×(-1347) − 1×(-1214) = -63 ± 6 kJ/mol

Nb2O5 + EuO -> EuNb2O6
Formation energies (kJ/mol): Nb2O5 -1919; EuO -596; EuNb2O6 -2696.
ΔE = 1×(-2696) − 1×(-1919) − 1×(-596) = -181 ± 14 kJ/mol

3 LiI + CsI -> CsLi3I4
Formation energies (kJ/mol): LiI -272; CsI -348; CsLi3I4 -1159.
ΔE = 1×(-1159) − 3×(-272) − 1×(-348) = 5 ± 6 kJ/mol

3 Li2O + Ta2O5 -> 2 Li3TaO4
Formation energies (kJ/mol): Li2O -601; Ta2O5 -2072; Li3TaO4 -2124.
ΔE = 2×(-2124) − 3×(-601) − 1×(-2072) = -373 ± 30 kJ/mol

* * *

LiF + BaF2 ⟶ LiBaF3   −5 ± 4 kJ/mol
5 HgCl2 + CsCl ⟶ CsHg5Cl11   −37 ± 12 kJ/mol
MnBr2 + 4 KBr ⟶ K4MnBr6   −8 ± 8 kJ/mol
3 V2O5 + Y2O3 ⟶ 2 YV3O9   94 ± 40 kJ/mol
K2O + 2 MgO ⟶ K2Mg2O3   11 ± 11 kJ/mol
SiO2 + Sm2O3 ⟶ Sm2SiO5   −97 ± 13 kJ/mol
Na2S + Cs2S ⟶ 2 CsNaS   −27 ± 13 kJ/mol
4 SrF2 + 3 LuF3 ⟶ Sr4Lu3F17   −119 ± 17 kJ/mol

* * *

2 PbO + Nb2O5 -> Pb2Nb2O7
Formation energies (kcal/mol): PbO -52; Nb2O5 -459; Pb2Nb2O7 -571.
ΔE = 1×(-571) − 2×(-52) − 1×(-459) = -8 ± 4 kcal/mol

2 FeSe + TiSe2 -> Fe2TiSe4
Formation energies (kcal/mol): FeSe -14; TiSe2 -85; Fe2TiSe4 -114.
ΔE = 1×(-114) − 2×(-14) − 1×(-85) = -1 ± 5 kcal/mol

7 Ta2O5 + La2O3 -> 2 LaTa7O19
Formation energies (kcal/mol): Ta2O5 -495.3; La2O3 -428.3; LaTa7O19 -1990.6.
ΔE = 2×(-1990.6) − 7×(-495.3) − 1×(-428.3) ≈ -86 ± 15 kcal/mol

3 HgO + SO3 -> Hg3SO6
Formation energies (kcal/mol): HgO -21.4; SO3 -111.9; Hg3SO6 -225.2.
ΔE = 1×(-225.2) − 3×(-21.4) − 1×(-111.9) ≈ -49 ± 5 kcal/mol

* * *

3 MnO2 + 2 BaO -> Ba2Mn3O8   -98 ± 20 kJ/mol
Li3N + Be3N2 -> 3 LiBeN   -95 ± 30 kJ/mol
HfSe2 + La2Se3 -> La2HfSe5   -31 ± 20 kJ/mol